## Polymorphs of FeP4 (computed, from a machine-learned potential, ±3 kJ/mol)

1) P2_1/c, 71.5 Å³ per formula unit, relative energy 1.2 kJ/mol; a = 4.609 Å, b = 13.617 Å, c = 6.973 Å, β = 101.5 °
   Fe (0.360, 0.330, 0.619): 6 P at 2.17–2.31 Å, 1 Fe at 3.48 Å
   Fe (0.500, 0.500, 0.000): 6 P at 2.24 Å, 2 Fe at 3.48 Å
   P (0.007, 0.219, 0.533): 3 P at 2.16–2.27 Å, 1 Fe at 2.21 Å
   P (0.574, 0.225, 0.866): 2 P at 2.22–2.24 Å, 2 Fe at 2.30 Å
   P (0.303, 0.946, 0.750): 2 P at 2.19–2.21 Å, 2 Fe at 2.24–2.28 Å
   P (0.154, 0.107, 0.355): 2 P at 2.16–2.21 Å, 2 Fe at 2.22–2.25 Å
   P (0.237, 0.887, 0.303): 3 P at 2.22–2.27 Å, 1 Fe at 2.25 Å
   P (0.131, 0.444, 0.430): 1 Fe at 2.17 Å, 3 P at 2.19–2.28 Å

2) C222_1, 70.0 Å³ per formula unit, relative energy 8.4 kJ/mol; a = 4.986 Å, b = 10.193 Å, c = 5.511 Å
   Fe (0.500, 0.174, 0.250): 6 P at 2.16–2.30 Å
   P (0.320, 0.182, 0.866): 2 P at 2.21–2.31 Å, 2 Fe at 2.26–2.30 Å
   P (0.789, 0.018, 0.198): 1 Fe at 2.16 Å, 3 P at 2.18–2.31 Å

3) C2/c, 72.0 Å³ per formula unit, relative energy 0.0 kJ/mol; a = 5.038 Å, b = 10.365 Å, c = 11.032 Å, β = 91.2 °
   Fe (0.500, 0.424, 0.750): 6 P at 2.18–2.26 Å, 2 Fe at 3.51 Å
   Fe (0.750, 0.250, 0.000): 6 P at 2.20–2.32 Å, 2 Fe at 3.51 Å
   P (0.061, 0.397, 0.024): 3 P at 2.19–2.28 Å, 1 Fe at 2.20 Å
   P (0.040, 0.093, 0.050): 2 P at 2.19–2.24 Å, 2 Fe at 2.23–2.25 Å
   P (0.201, 0.428, 0.216): 3 P at 2.17–2.24 Å, 1 Fe at 2.18 Å
   P (0.201, 0.267, 0.708): 2 P at 2.24 Å, 2 Fe at 2.26–2.32 Å